## Relaxed crystal structure (computed, machine-learned potential, ±0.05 eV per atom)

PmSmZn2
Space group Fm-3m (No. 225), 16 atoms in the conventional cell
Cell: a = 7.217 Å
Pm ×4; neighbours 8 Zn at 3.12 Å, 6 Sm at 3.61 Å
Sm ×4; neighbours 8 Zn at 3.12 Å, 6 Pm at 3.61 Å
Zn ×8; neighbours 4 Sm at 3.12 Å, 4 Pm at 3.12 Å
Volume 94.0 Å³ per formula unit, formation energy −1.43 eV per formula unit


## Relaxed crystal structures (±0.05 eV/atom)

### MgFeAs2O7
Space group P2_1/c (No. 14), 44 atoms in the conventional cell
Cell: a = 7.212 Å, b = 8.546 Å, c = 9.500 Å, β = 115.02 °
Mg ×4 at 0.2331 0.0663 0.6143; neighbours 6 O at 2.05–2.12 Å
Fe ×4 at 0.7045 0.9406 0.8336; neighbours 5 O at 1.96–2.15 Å
As ×4 at 0.0450 0.7631 0.7292; neighbours 4 O at 1.65–1.73 Å
As ×4 at 0.4791 0.7299 0.5368; neighbours 4 O at 1.66–1.72 Å
O ×4 at 0.6409 0.7418 0.4527; neighbours 1 As at 1.67 Å, 1 Fe at 2.09 Å, 1 Mg at 2.10 Å
O ×4 at 0.0946 0.5956 0.6661; neighbours 1 As at 1.65 Å, 1 Fe at 1.96 Å
O ×4 at 0.0131 0.9104 0.6069; neighbours 1 As at 1.66 Å, 2 Mg at 2.05–2.11 Å
O ×4 at 0.2482 0.8293 0.8950; neighbours 2 As at 1.72 Å
O ×4 at 0.5228 0.9185 0.1603; neighbours 1 As at 1.66 Å, 1 Fe at 2.05 Å, 1 Mg at 2.12 Å
O ×4 at 0.8602 0.7499 0.2895; neighbours 1 As at 1.66 Å, 1 Mg at 2.07 Å, 1 Fe at 2.12 Å
O ×4 at 0.4509 0.6002 0.1125; neighbours 1 As at 1.67 Å, 1 Mg at 2.12 Å, 1 Fe at 2.15 Å
Volume 132.7 Å³ per formula unit, formation energy -1.873 eV/atom

---

### CsScBr3
Space group P6_3/mmc (No. 194), 10 atoms in the conventional cell
Cell: a = 7.709 Å, c = 6.187 Å
Cs ×2 at 0.3333 0.6667 0.7500; neighbours 12 Br at 3.80–3.85 Å
Sc ×2 at 0.0000 0.0000 0.0000; neighbours 6 Br at 2.73 Å
Br ×6 at 0.1681 0.3361 0.2500; neighbours 2 Sc at 2.73 Å, 4 Cs at 3.80–3.85 Å
Volume 159.2 Å³ per formula unit, formation energy -1.943 eV/atom

---

### LiTiH6O2F6
Space group P1 (No. 1), 16 atoms in the conventional cell
Cell: a = 5.477 Å, b = 6.583 Å, c = 6.632 Å, α = 60.71 °, β = 88.21 °, γ = 87.72 °
Li ×1 at 0.5203 0.9679 0.0105; neighbours 5 F at 1.93–2.08 Å
Ti ×1 at 0.0030 0.0273 0.9764; neighbours 6 F at 1.88–2.00 Å
H ×1 at 0.3119 0.7795 0.7253; neighbours 1 O at 1.01 Å
H ×1 at 0.2636 0.5465 0.7001; neighbours 1 O at 1.00 Å
H ×1 at 0.7347 0.4947 0.2613; neighbours 1 O at 1.00 Å
H ×1 at 0.3022 0.8002 0.4645; neighbours 1 O at 1.01 Å
H ×1 at 0.6919 0.2588 0.2378; neighbours 1 O at 1.02 Å
H ×1 at 0.7001 0.2396 0.5008; neighbours 1 O at 1.02 Å
O ×1 at 0.3493 0.6983 0.6314; neighbours 3 H at 1.00 Å
O ×1 at 0.6550 0.3410 0.3319; neighbours 3 H at 1.00–1.02 Å
F ×1 at 0.2525 0.9407 0.2203; neighbours 1 Li at 1.94 Å, 1 Ti at 2.00 Å
F ×1 at 0.2688 0.8873 0.8663; neighbours 1 Li at 1.93 Å, 1 Ti at 2.00 Å
F ×1 at 0.7486 0.0940 0.7401; neighbours 1 Li at 1.99 Å, 1 Ti at 2.00 Å
F ×1 at 0.1427 0.3207 0.8010; neighbours 1 Ti at 1.88 Å
F ×1 at 0.8229 0.7422 0.1437; neighbours 1 Ti at 1.94 Å, 1 Li at 2.08 Å
F ×1 at 0.7326 0.1471 0.1028; neighbours 1 Li at 1.99 Å, 1 Ti at 2.00 Å
Volume 208.3 Å³ per formula unit, formation energy -2.123 eV/atom